## Relaxed crystal structure (computed, ±0.7 kcal/mol per atom)

Li3Fe2C2P2O14
Space group P-1 (No. 2), 46 atoms in the conventional cell
Cell: a = 5.051 Å, b = 8.141 Å, c = 12.668 Å, α = 88.31 °, β = 88.13 °, γ = 86.04 °
Li ×2 at 0.8524 0.1052 0.6249; neighbours 4 O at 1.96–2.12 Å
Li ×2 at 0.7520 0.0878 0.1192; neighbours 5 O at 1.93–2.39 Å
Li ×2 at 0.2145 0.3090 0.2130; neighbours 4 O at 1.85–2.08 Å
Fe ×2 at 0.7837 0.3412 0.3775; neighbours 6 O at 1.85–2.13 Å
Fe ×2 at 0.7944 0.3124 0.8798; neighbours 6 O at 1.92–2.10 Å
P ×2 at 0.7397 0.4158 0.6300; neighbours 4 O at 1.52–1.54 Å
P ×2 at 0.7228 0.4248 0.1272; neighbours 4 O at 1.51–1.56 Å
C ×2 at 0.6965 0.0242 0.8661; neighbours 3 O at 1.26–1.30 Å
C ×2 at 0.6346 0.0619 0.3857; neighbours 3 O at 1.22–1.32 Å
O ×2 at 0.8853 0.0827 0.3843; neighbours 1 C at 1.29 Å, 1 Li at 1.96 Å, 1 Fe at 2.13 Å
O ×2 at 0.9401 0.0653 0.8718; neighbours 1 C at 1.30 Å, 1 Li at 1.93 Å, 1 Fe at 2.10 Å
O ×2 at 0.4773 0.0662 0.6123; neighbours 1 C at 1.22 Å, 1 Li at 1.96 Å
O ×2 at 0.3665 0.1160 0.1581; neighbours 1 C at 1.26 Å, 2 Li at 1.85–1.99 Å
O ×2 at 0.5180 0.1411 0.8855; neighbours 1 C at 1.29 Å, 1 Fe at 2.04 Å, 1 Li at 2.39 Å
O ×2 at 0.4953 0.2059 0.3851; neighbours 1 C at 1.32 Å, 1 Fe at 1.88 Å
O ×2 at 0.8098 0.3081 0.2214; neighbours 1 P at 1.56 Å, 1 Fe at 2.00 Å, 2 Li at 2.04–2.28 Å
O ×2 at 0.7974 0.2924 0.7199; neighbours 1 P at 1.52 Å, 1 Li at 1.97 Å, 1 Fe at 2.04 Å
O ×2 at 0.8344 0.3252 0.5304; neighbours 1 P at 1.53 Å, 1 Fe at 1.96 Å, 1 Li at 2.12 Å
O ×2 at 0.7706 0.3099 0.0340; neighbours 1 P at 1.53 Å, 1 Fe at 1.95 Å, 1 Li at 2.08 Å
O ×2 at 0.1157 0.4268 0.3542; neighbours 1 P at 1.54 Å, 1 Fe at 1.87 Å, 1 Li at 2.08 Å
O ×2 at 0.1158 0.4259 0.8787; neighbours 1 P at 1.51 Å, 1 Fe at 1.92 Å
O ×2 at 0.4413 0.4689 0.6249; neighbours 1 P at 1.54 Å, 1 Fe at 1.85 Å
O ×2 at 0.4263 0.4774 0.1416; neighbours 1 P at 1.54 Å, 1 Li at 1.98 Å, 1 Fe at 1.99 Å
Volume 259.6 Å³ per formula unit, formation energy -1064 kcal/mol

* * *

## Relaxed crystal structure (±0.03 eV/atom)

### Rb5AlMo4O16
Space group P1 (No. 1), 26 atoms in the conventional cell
Cell: a = 5.940 Å, b = 8.317 Å, c = 10.550 Å, α = 69.44 °, β = 85.36 °, γ = 85.74 °
Rb ×1 at 0.9413 0.6913 0.7514; neighbours 8 O at 2.72–3.47 Å
Rb ×1 at 0.5422 0.6017 0.3137; neighbours 9 O at 2.84–3.18 Å
Rb ×1 at 0.0359 0.3914 0.2158; neighbours 10 O at 2.73–3.70 Å
Rb ×1 at 0.4837 0.4941 0.6825; neighbours 8 O at 2.72–3.65 Å
Rb ×1 at 0.5097 0.0280 0.4792; neighbours 10 O at 2.83–3.66 Å
Al ×1 at 0.1239 0.1671 0.9260; neighbours 4 O at 1.72–1.78 Å
Mo ×1 at 0.3822 0.7715 0.9257; neighbours 4 O at 1.73–1.85 Å
Mo ×1 at 0.0184 0.8069 0.3871; neighbours 4 O at 1.76–1.78 Å
Mo ×1 at 0.5854 0.1735 0.0988; neighbours 4 O at 1.70–1.84 Å
Mo ×1 at 0.0276 0.2450 0.6027; neighbours 4 O at 1.72–1.88 Å
O ×1 at 0.8663 0.1998 0.0112; neighbours 1 Al at 1.76 Å, 1 Mo at 1.83 Å, 1 Rb at 3.35 Å
O ×1 at 0.2374 0.3356 0.4780; neighbours 1 Mo at 1.74 Å, 4 Rb at 2.92–3.37 Å
O ×1 at 0.5525 0.2997 0.1991; neighbours 1 Mo at 1.72 Å, 4 Rb at 3.03–3.14 Å
O ×1 at 0.0752 0.2995 0.7568; neighbours 1 Al at 1.77 Å, 1 Mo at 1.88 Å, 2 Rb at 2.92–3.28 Å
O ×1 at 0.9858 0.0338 0.3165; neighbours 1 Mo at 1.77 Å, 3 Rb at 2.81–3.66 Å
O ×1 at 0.2089 0.9613 0.9344; neighbours 1 Al at 1.72 Å, 1 Mo at 1.85 Å
O ×1 at 0.0527 0.0253 0.6413; neighbours 1 Mo at 1.72 Å, 2 Rb at 2.72–3.09 Å
O ×1 at 0.5427 0.9681 0.2027; neighbours 1 Mo at 1.70 Å, 2 Rb at 2.85–3.12 Å
O ×1 at 0.6109 0.7182 0.0271; neighbours 1 Mo at 1.73 Å, 3 Rb at 2.84–3.70 Å
O ×1 at 0.2521 0.7451 0.4909; neighbours 1 Mo at 1.77 Å, 4 Rb at 2.72–3.10 Å
O ×1 at 0.4901 0.8025 0.7596; neighbours 1 Mo at 1.75 Å, 4 Rb at 2.77–3.47 Å
O ×1 at 0.0543 0.7085 0.2633; neighbours 1 Mo at 1.76 Å, 3 Rb at 2.86–3.18 Å
O ×1 at 0.2126 0.5958 0.9698; neighbours 1 Mo at 1.74 Å, 3 Rb at 2.73–3.65 Å
O ×1 at 0.7770 0.7264 0.4957; neighbours 1 Mo at 1.78 Å, 4 Rb at 2.82–2.96 Å
O ×1 at 0.3616 0.2417 0.9779; neighbours 1 Al at 1.78 Å, 1 Mo at 1.84 Å, 2 Rb at 3.15–3.56 Å
O ×1 at 0.7615 0.3181 0.5401; neighbours 1 Mo at 1.75 Å, 4 Rb at 2.81–3.54 Å
Volume 485.8 Å³ per formula unit, formation energy -2.255 eV/atom